Relaxed crystal structures (computed, ±0.7 kcal/mol per atom)

Cs2LiAuF6
Space group Fm-3m (No. 225), 40 atoms in the conventional cell
Cell: a = 8.611 Å
Cs ×8; neighbours 12 F at 3.04 Å
Li ×4; neighbours 6 F at 2.19 Å
Au ×4; neighbours 6 F at 2.11 Å
F ×24; neighbours 1 Au at 2.11 Å, 1 Li at 2.19 Å, 4 Cs at 3.04 Å
Volume 159.6 Å³ per formula unit, formation energy -509 kcal/mol
Same arrangement of atoms: Ba2ErMoO6, Ba2NdWO6, Sr2GaVO6, Pb2AlVO6

CsRb2AuF6
Space group Fm-3m (No. 225), 40 atoms in the conventional cell
Cell: a = 9.589 Å
Cs ×4; neighbours 6 F at 2.71 Å
Rb ×8; neighbours 12 F at 3.40 Å
Au ×4; neighbours 6 F at 2.08 Å
F ×24; neighbours 1 Au at 2.08 Å, 1 Cs at 2.71 Å, 4 Rb at 3.40 Å
Volume 220.4 Å³ per formula unit, formation energy -480 kcal/mol
Same arrangement of atoms: Rb2ScInBr6, Ba2SmWO6, LaEu2NbO6, CsK2IrF6

Cs2RbAuF6
Space group Fm-3m (No. 225), 40 atoms in the conventional cell
Cell: a = 9.382 Å
Cs ×8; neighbours 12 F at 3.33 Å
Rb ×4; neighbours 6 F at 2.60 Å
Au ×4; neighbours 6 F at 2.09 Å
F ×24; neighbours 1 Au at 2.09 Å, 1 Rb at 2.60 Å, 4 Cs at 3.33 Å
Volume 206.5 Å³ per formula unit, formation energy -505 kcal/mol
Same arrangement of atoms: Ba2SrCrO6, K2InAsCl6, Ca2TbSbO6, Ba2TmNbO6

Cs2RhAuF6
Space group Fm-3m (No. 225), 40 atoms in the conventional cell
Cell: a = 8.854 Å
Cs ×8; neighbours 12 F at 3.14 Å
Rh ×4; neighbours 6 F at 1.98 Å
Au ×4
F ×24; neighbours 1 Rh at 1.98 Å, 4 Cs at 3.14 Å
Volume 173.5 Å³ per formula unit, formation energy -457 kcal/mol

Cs2AuRuF6
Space group I4/mmm (No. 139), 20 atoms in the conventional cell
Cell: a = 6.738 Å, c = 8.195 Å
Cs ×4; neighbours 12 F at 3.17–3.37 Å
Ru ×2; neighbours 6 F at 1.96–2.06 Å
Au ×2; neighbours 2 F at 2.04 Å
F ×4; neighbours 1 Au at 2.04 Å, 1 Ru at 2.06 Å, 4 Cs at 3.37 Å
F ×8; neighbours 1 Ru at 1.96 Å, 4 Cs at 3.17 Å
Volume 186.0 Å³ per formula unit, formation energy -462 kcal/mol

Cs2AuSbF6
Space group Fm-3m (No. 225), 40 atoms in the conventional cell
Cell: a = 9.275 Å
Cs ×8; neighbours 12 F at 3.28 Å
Sb ×4; neighbours 6 F at 2.17 Å
Au ×4
F ×24; neighbours 1 Sb at 2.17 Å, 4 Cs at 3.28 Å
Volume 199.4 Å³ per formula unit, formation energy -497 kcal/mol
Same arrangement of atoms: Cs2ScAuF6

Cs2AuTaF6
Space group Fm-3m (No. 225), 40 atoms in the conventional cell
Cell: a = 10.054 Å
Cs ×8; neighbours 12 F at 3.61 Å
Ta ×4; neighbours 6 F at 1.89 Å
Au ×4
F ×24; neighbours 1 Ta at 1.89 Å, 4 Cs at 3.61 Å
Volume 254.0 Å³ per formula unit, formation energy -600 kcal/mol

Cs2TlAuF6
Space group Fm-3m (No. 225), 40 atoms in the conventional cell
Cell: a = 9.166 Å
Cs ×8; neighbours 12 F at 3.24 Å
Tl ×4; neighbours 6 F at 2.14 Å
Au ×4
F ×24; neighbours 1 Tl at 2.14 Å, 4 Cs at 3.24 Å
Volume 192.5 Å³ per formula unit, formation energy -470 kcal/mol